Relaxed crystal structures (calculated, ±0.05 eV per atom)

Ba7Al6Te16
Space group P1 (No. 1), 58 atoms in the conventional cell
Cell: a = 6.777 Å, b = 7.381 Å, c = 42.935 Å, α = 90.18 °, β = 91.12 °, γ = 106.69 °
Ba ×1 at 0.8854 0.4951 0.9865; neighbours 7 Te at 3.41–3.66 Å, 1 Ba at 4.94 Å
Ba ×1 at 0.0309 0.8161 0.7587; neighbours 7 Te at 3.44–3.64 Å, 2 Al at 3.89–4.12 Å, 4 Ba at 4.15–5.14 Å
Ba ×1 at 0.2612 0.5323 0.8572; neighbours 9 Te at 3.37–4.05 Å, 1 Al at 4.07 Å, 2 Ba at 4.88–5.14 Å
Ba ×1 at 0.5568 0.2772 0.6347; neighbours 8 Te at 3.38–4.10 Å, 2 Al at 3.98–4.00 Å, 4 Ba at 4.31–4.83 Å
Ba ×1 at 0.5657 0.3128 0.7676; neighbours 8 Te at 3.41–4.33 Å, 1 Al at 4.09 Å, 3 Ba at 4.15–4.88 Å
Ba ×1 at 0.1534 0.7782 0.5067; neighbours 8 Te at 3.41–4.17 Å, 3 Al at 3.73–4.13 Å, 4 Ba at 4.41–4.90 Å
Ba ×1 at 0.9568 0.8394 0.6530; neighbours 6 Te at 3.33–3.55 Å, 2 Al at 4.10 Å, 4 Ba at 4.31–4.83 Å
Ba ×1 at 0.7482 0.2981 0.3770; neighbours 8 Te at 3.41–4.15 Å, 3 Al at 3.73–4.07 Å, 4 Ba at 4.40–5.01 Å
Ba ×1 at 0.5496 0.3687 0.5237; neighbours 6 Te at 3.28–3.63 Å, 3 Al at 3.69–4.12 Å, 4 Ba at 4.41–4.82 Å
Ba ×1 at 0.3328 0.7907 0.2500; neighbours 7 Te at 3.37–3.82 Å, 2 Al at 3.60–3.98 Å, 3 Ba at 4.25–4.64 Å
Ba ×1 at 0.1476 0.8855 0.3942; neighbours 6 Te at 3.28–3.62 Å, 3 Al at 3.70–4.11 Å, 4 Ba at 4.40–4.90 Å
Ba ×1 at 0.9155 0.4806 0.1014; neighbours 7 Te at 3.38–3.72 Å, 2 Al at 3.92 Å, 4 Ba at 4.26–4.94 Å
Ba ×1 at 0.7467 0.3915 0.2616; neighbours 6 Te at 3.27–3.92 Å, 2 Al at 3.83–4.07 Å, 4 Ba at 4.25–5.01 Å
Ba ×1 at 0.4849 0.9171 0.1051; neighbours 8 Te at 3.32–4.10 Å, 3 Al at 3.75–4.09 Å, 3 Ba at 4.26–4.93 Å
Al ×1 at 0.8306 0.0001 0.9284; neighbours 4 Te at 2.54–2.60 Å
Al ×1 at 0.8895 0.0032 0.8374; neighbours 5 Te at 2.63–3.14 Å, 2 Ba at 3.89–4.07 Å
Al ×1 at 0.2874 0.5827 0.5817; neighbours 4 Te at 2.87–3.01 Å, 3 Ba at 3.69–3.98 Å
Al ×1 at 0.2692 0.5084 0.6972; neighbours 4 Te at 2.59–2.73 Å, 4 Ba at 4.00–4.12 Å
Al ×1 at 0.8787 0.0988 0.4517; neighbours 4 Te at 2.87–3.03 Å, 3 Ba at 3.70–4.13 Å
Al ×1 at 0.8562 0.0225 0.5655; neighbours 4 Te at 2.59–2.68 Å, 3 Ba at 3.99–4.12 Å
Al ×1 at 0.4736 0.6091 0.3223; neighbours 4 Te at 2.88–3.10 Å, 3 Ba at 3.60–4.07 Å
Al ×1 at 0.4536 0.5410 0.4360; neighbours 4 Te at 2.60–2.68 Å, 3 Ba at 3.98–4.11 Å
Al ×1 at 0.2868 0.2623 0.1499; neighbours 4 Te at 2.64–2.81 Å, 2 Ba at 3.75–3.92 Å
Al ×1 at 0.0588 0.0693 0.3063; neighbours 4 Te at 2.60–2.70 Å, 3 Ba at 3.98–4.10 Å
Al ×1 at 0.6947 0.6573 0.1758; neighbours 4 Te at 2.51–2.88 Å, 2 Ba at 3.93–4.04 Å
Al ×1 at 0.1309 0.1135 0.0432; neighbours 4 Te at 2.54–2.79 Å, 1 Ba at 4.09 Å
Te ×1 at 0.1618 0.2721 0.9407; neighbours 1 Al at 2.59 Å, 1 Te at 2.86 Å, 2 Ba at 3.46–4.05 Å
Te ×1 at 0.2547 0.0409 0.8674; neighbours 1 Al at 2.71 Å, 1 Te at 2.76 Å, 2 Ba at 3.64–3.79 Å
Te ×1 at 0.6904 0.6389 0.9177; neighbours 1 Al at 2.60 Å, 1 Te at 2.90 Å, 2 Ba at 3.50–3.77 Å
Te ×1 at 0.5924 0.8300 0.9717; neighbours 1 Al at 2.57 Å, 1 Te at 2.90 Å, 1 Ba at 3.64 Å
Te ×1 at 0.4925 0.7318 0.7398; neighbours 1 Al at 2.61 Å, 4 Ba at 3.47–4.33 Å
Te ×1 at 0.7951 0.6344 0.8306; neighbours 1 Al at 2.63 Å, 4 Ba at 3.59–3.68 Å
Te ×1 at 0.4276 0.9315 0.8156; neighbours 1 Te at 2.76 Å, 1 Al at 3.14 Å, 3 Ba at 3.37–3.51 Å
Te ×1 at 0.7928 0.2117 0.8835; neighbours 2 Al at 2.54–2.70 Å, 1 Ba at 3.58 Å
Te ×1 at 0.0321 0.2378 0.6119; neighbours 2 Al at 2.59–2.96 Å, 3 Ba at 3.35–3.60 Å
Te ×1 at 0.2875 0.1583 0.7008; neighbours 1 Al at 2.63 Å, 4 Ba at 3.38–3.64 Å
Te ×1 at 0.8789 0.4713 0.7007; neighbours 1 Al at 2.59 Å, 4 Ba at 3.33–3.60 Å
Te ×1 at 0.0319 0.2415 0.7920; neighbours 1 Al at 2.64 Å, 4 Ba at 3.44–3.68 Å
Te ×1 at 0.6325 0.7596 0.4822; neighbours 2 Al at 2.60–2.91 Å, 3 Ba at 3.31–3.63 Å
Te ×1 at 0.8877 0.6744 0.5757; neighbours 2 Al at 2.68–2.98 Å, 4 Ba at 3.47–4.07 Å
Te ×1 at 0.4673 0.9982 0.5690; neighbours 2 Al at 2.60–3.01 Å, 3 Ba at 3.28–3.47 Å
Te ×1 at 0.4142 0.7025 0.6444; neighbours 2 Al at 2.73–2.87 Å, 4 Ba at 3.53–4.10 Å
Te ×1 at 0.2283 0.2800 0.3539; neighbours 2 Al at 2.60–2.88 Å, 3 Ba at 3.30–3.61 Å
Te ×1 at 0.4825 0.1931 0.4464; neighbours 2 Al at 2.67–2.97 Å, 4 Ba at 3.48–4.17 Å
Te ×1 at 0.0647 0.5163 0.4397; neighbours 2 Al at 2.60–3.03 Å, 3 Ba at 3.28–3.49 Å
Te ×1 at 0.0101 0.2166 0.5145; neighbours 2 Al at 2.68–2.87 Å, 4 Ba at 3.52–3.99 Å
Te ×1 at 0.8180 0.8136 0.2273; neighbours 1 Al at 2.51 Å, 3 Ba at 3.36–3.66 Å
Te ×1 at 0.0721 0.7121 0.3169; neighbours 2 Al at 2.70–3.03 Å, 4 Ba at 3.37–4.15 Å
Te ×1 at 0.6652 0.0368 0.3099; neighbours 2 Al at 2.62–3.10 Å, 3 Ba at 3.27–3.52 Å
Te ×1 at 0.6081 0.7368 0.3853; neighbours 2 Al at 2.68–2.90 Å, 4 Ba at 3.51–4.00 Å
Te ×1 at 0.3652 0.3473 0.0899; neighbours 2 Al at 2.68–2.79 Å, 4 Ba at 3.50–4.10 Å
Te ×1 at 0.6606 0.2813 0.1722; neighbours 2 Al at 2.66–2.72 Å, 3 Ba at 3.63–3.92 Å
Te ×1 at 0.2809 0.6013 0.1691; neighbours 2 Al at 2.64–2.72 Å, 3 Ba at 3.64–3.72 Å
Te ×1 at 0.2165 0.2539 0.2555; neighbours 1 Al at 2.65 Å, 4 Ba at 3.45–3.82 Å
Te ×1 at 0.1623 0.7769 0.0446; neighbours 1 Al at 2.55 Å, 3 Ba at 3.32–3.41 Å
Te ×1 at 0.7695 0.1499 0.0443; neighbours 1 Al at 2.54 Å, 3 Ba at 3.38–3.50 Å
Te ×1 at 0.9658 0.9318 0.1368; neighbours 2 Al at 2.81–2.88 Å, 3 Ba at 3.48–3.83 Å
Te ×1 at 0.3454 0.3412 0.0019; neighbours 1 Al at 2.61 Å, 1 Te at 2.86 Å, 2 Ba at 3.58–3.66 Å
Volume 1028.4 Å³ per formula unit, formation energy -33.01 eV per formula unit

---

Ba2AlTl
Space group Amm2 (No. 38), 8 atoms in the conventional cell
Cell: a = 3.932 Å, b = 8.967 Å, c = 7.814 Å
Ba ×4 at 0.5000 0.7093 0.8753; neighbours 4 Al at 3.57–3.67 Å, 4 Tl at 3.57–3.66 Å, 6 Ba at 3.75–5.21 Å
Al ×2 at 0.0000 0.5000 0.5601; neighbours 1 Tl at 2.90 Å, 8 Ba at 3.57–3.67 Å
Tl ×2 at 0.0000 0.5000 0.1891; neighbours 1 Al at 2.90 Å, 8 Ba at 3.57–3.66 Å
Volume 137.7 Å³ per formula unit, formation energy -1.36 eV per formula unit

---

BeAl3
Space group I4/mmm (No. 139), 8 atoms in the conventional cell
Cell: a = 3.870 Å, c = 7.740 Å
Be ×2 at 0.0000 0.0000 0.0000
Al ×4 at 0.5000 0.0000 0.7500; neighbours 8 Al at 2.74 Å
Al ×2 at 0.0000 0.0000 0.5000; neighbours 8 Al at 2.74 Å
Volume 58.0 Å³ per formula unit, formation energy 0.63 eV per formula unit
Same arrangement of atoms: Zn3B

Relaxed crystal structures (±0.07 eV per atom)

VPtAl
Space group F-43m (No. 216), 12 atoms in the conventional cell
Cell: a = 5.835 Å
Al ×4 at 0.7500 0.7500 0.2500; neighbours 4 V at 2.53 Å, 6 Pt at 2.92 Å
V ×4 at 0.5000 0.5000 0.5000; neighbours 4 Al at 2.53 Å, 4 Pt at 2.53 Å
Pt ×4 at 0.2500 0.2500 0.7500; neighbours 4 V at 2.53 Å, 6 Al at 2.92 Å
Volume 49.7 Å³ per formula unit, formation energy -0.14 eV per formula unit

PuAl3
Space group Pm-3m (No. 221), 4 atoms in the conventional cell
Cell: a = 4.236 Å
Pu ×1 at 0.0000 0.0000 0.0000; neighbours 12 Al at 3.00 Å, 6 Pu at 4.24 Å
Al ×3 at 0.0000 0.5000 0.5000; neighbours 8 Al at 3.00 Å, 4 Pu at 3.00 Å
Volume 76.0 Å³ per formula unit, formation energy -1.72 eV per formula unit

PuAl3
Space group R-3m (No. 166), 36 atoms in the conventional cell
Cell: a = 6.096 Å, c = 21.210 Å
Pu ×3 at 0.6667 0.3333 0.3333; neighbours 12 Al at 3.02–3.05 Å, 8 Pu at 4.28–4.64 Å
Pu ×6 at 0.3333 0.6667 0.4480; neighbours 12 Al at 2.98–3.05 Å, 7 Pu at 4.15–4.64 Å
Al ×9 at 0.6667 0.8333 0.3333; neighbours 4 Al at 2.89 Å, 4 Pu at 3.00–3.05 Å
Al ×18 at 0.1531 0.3062 0.5562; neighbours 6 Al at 2.80–2.89 Å, 4 Pu at 2.98–3.05 Å
Volume 75.8 Å³ per formula unit, formation energy -1.71 eV per formula unit

PuAl3
Space group P6_3/mmc (No. 194), 8 atoms in the conventional cell
Cell: a = 6.167 Å, c = 4.620 Å
Pu ×2 at 0.6667 0.3333 0.2500; neighbours 12 Al at 3.01–3.09 Å, 8 Pu at 4.24–4.62 Å
Al ×6 at 0.3048 0.1524 0.7500; neighbours 6 Al at 2.82 Å, 4 Pu at 3.01–3.09 Å
Volume 76.1 Å³ per formula unit, formation energy -1.68 eV per formula unit

PuAl2
Space group Fd-3m (No. 227), 24 atoms in the conventional cell, origin choice 2
Cell: a = 7.783 Å
Pu ×8 at 0.1250 0.6250 0.1250; neighbours 12 Al at 3.23 Å, 4 Pu at 3.37 Å
Al ×16 at 0.2500 0.0000 0.2500; neighbours 6 Al at 2.75 Å, 6 Pu at 3.23 Å
Volume 58.9 Å³ per formula unit, formation energy -1.52 eV per formula unit

Pu3Al
Space group R-3m (No. 166), 12 atoms in the conventional cell
Cell: a = 3.262 Å, c = 31.269 Å
Pu ×6 at 0.3333 0.6667 0.9212; neighbours 3 Al at 3.10 Å, 12 Pu at 3.26–4.66 Å
Pu ×3 at 0.6667 0.3333 0.8333; neighbours 18 Pu at 3.26–4.66 Å
Al ×3 at 0.0000 0.0000 0.0000; neighbours 6 Pu at 3.10 Å
Volume 96.0 Å³ per formula unit, formation energy -0.16 eV per formula unit

Relaxed crystal structures (±5 kJ/mol per atom)

Y2CdAl
Space group Fm-3m (No. 225), 16 atoms in the conventional cell
Cell: a = 7.304 Å
Y ×8 at 0.2500 0.2500 0.7500
Al ×4 at 0.0000 0.0000 0.0000
Cd ×4 at 0.0000 0.0000 0.5000
Volume 97.4 Å³ per formula unit, formation energy -166 kJ/mol
Same arrangement of atoms: Yb2HgIn, LiMg2Zn, Ca2AuPb, Ca2HgTl

Y2CdAl
Space group Amm2 (No. 38), 8 atoms in the conventional cell
Cell: a = 4.594 Å, b = 3.770 Å, c = 11.674 Å
Y ×2 at 0.0000 0.0000 0.7804
Y ×2 at 0.5000 0.0000 0.4714
Al ×2 at 0.0000 0.5000 0.5520
Cd ×2 at 0.5000 0.5000 0.6960
Volume 101.1 Å³ per formula unit, formation energy -147 kJ/mol

CeAl
Space group Cmcm (No. 63), 16 atoms in the conventional cell
Cell: a = 9.122 Å, b = 7.631 Å, c = 5.666 Å
Ce ×8 at 0.6758 0.3389 0.7500
Al ×4 at 0.0000 0.1951 0.7500
Al ×4 at 0.0000 0.5000 0.0000
Volume 49.3 Å³ per formula unit, formation energy -89 kJ/mol

A2XAl3 (R-3m), formation energy in kJ/mol

| A \ X | Fe | Co | Cu |
| --- | --- | --- | --- |
| Tb | -254 | -282 |  |
| Dy | -260 | -289 | -296 |
| Er |  | -294 | -295 |

Isostructural RAl3, R = Tb, Dy, Tm and Lu, Pm-3m (No. 221)

- TbAl3: a 4.233 Å, volume per formula unit 75.9 Å³, R–Al distance 2.99 Å, formation energy from the elements -186 kJ/mol
- DyAl3: a 4.223 Å, volume per formula unit 75.3 Å³, R–Al distance 2.99 Å, formation energy from the elements -187 kJ/mol
- TmAl3: a 4.188 Å, volume per formula unit 73.4 Å³, R–Al distance 2.96 Å, formation energy from the elements -183 kJ/mol
- LuAl3: a 4.167 Å, volume per formula unit 72.4 Å³, R–Al distance 2.95 Å, formation energy from the elements -171 kJ/mol

Relaxed crystal structures

### V6AlSn
Space group Pm-3 (No. 200), 8 atoms in the conventional cell
Cell: a = 4.890 Å
Al ×1 at 0.5000 0.5000 0.5000; neighbours 12 V at 2.71 Å
V ×6 at 0.0000 0.5000 0.7394; neighbours 10 V at 2.34–3.00 Å, 2 Al at 2.71 Å, 2 Sn at 2.76 Å
Sn ×1 at 0.0000 0.0000 0.0000; neighbours 12 V at 2.76 Å
Volume 117.0 Å³ per formula unit, formation energy -117 kJ/mol

### SrAl2
Space group Imma (No. 74), 12 atoms in the conventional cell
Cell: a = 4.780 Å, b = 7.846 Å, c = 7.919 Å
Sr ×4 at 0.5000 0.7500 0.5487; neighbours 12 Al at 3.25–3.56 Å, 6 Sr at 3.98–4.78 Å
Al ×8 at 0.0000 0.9333 0.3388; neighbours 4 Al at 2.76–2.88 Å, 6 Sr at 3.25–3.56 Å
Volume 74.3 Å³ per formula unit, formation energy -89 kJ/mol

Isostructural RAl2, R = Sc, Y and La, Fd-3m (No. 227) (±1.2 kcal/mol per atom)

{"compound": "ScAl2", "a (Å)": "7.547", "volume per formula unit (Å³)": "53.7", "R–Al distance (Å)": "3.13", "formation energy (kcal/mol)": "-34"}
{"compound": "YAl2", "a (Å)": "7.836", "volume per formula unit (Å³)": "60.2", "R–Al distance (Å)": "3.25", "formation energy (kcal/mol)": "-40"}
{"compound": "LaAl2", "a (Å)": "8.114", "volume per formula unit (Å³)": "66.8", "R–Al distance (Å)": "3.36", "formation energy (kcal/mol)": "-37"}

Isostructural TAl3, T = Pm, Sm, Gd, Tb, Dy, Ho, Er, Tm and Lu, P6_3/mmc (No. 194) (±0.05 eV per atom)

PmAl3: a 6.383 Å; c 4.591 Å; T–Al distance 3.10 Å; formation energy from the elements -1.99 eV per formula unit. SmAl3: a 6.336 Å; c 4.596 Å; T–Al distance 3.09 Å; formation energy from the elements -1.96 eV per formula unit. GdAl3: a 6.290 Å; c 4.604 Å; T–Al distance 3.08 Å; formation energy from the elements -1.89 eV per formula unit. TbAl3: a 6.226 Å; c 4.602 Å; T–Al distance 3.05 Å; formation energy from the elements -1.91 eV per formula unit. DyAl3: a 6.196 Å; c 4.610 Å; T–Al distance 3.04 Å; formation energy from the elements -1.90 eV per formula unit. HoAl3: a 6.154 Å; c 4.624 Å; T–Al distance 3.03 Å; formation energy from the elements -1.90 eV per formula unit. ErAl3: a 6.121 Å; c 4.626 Å; T–Al distance 3.02 Å; formation energy from the elements -1.88 eV per formula unit. TmAl3: a 6.093 Å; c 4.632 Å; T–Al distance 3.01 Å; formation energy from the elements -1.81 eV per formula unit. LuAl3: a 6.057 Å; c 4.629 Å; T–Al distance 3.00 Å; formation energy from the elements -1.67 eV per formula unit.